## Crystal structures (calculated, from a machine-learned potential, ±0.03 eV per atom)

Li5V3P8O29
Space group P1 (No. 1), 90 atoms in the conventional cell
Cell: a = 9.516 Å, b = 9.573 Å, c = 13.899 Å, α = 90.37 °, β = 90.20 °, γ = 119.77 °
Li: neighbours 4 to 5 O at 1.84–2.45 Å
V: neighbours 6 O at 1.75–2.09 Å
P: neighbours 4 O at 1.46–1.62 Å
O: neighbours 1 to 2 P at 1.46–1.62 Å, 0 to 2 Li at 1.84–2.45 Å, 0 to 1 V at 1.75–2.09 Å
Volume 549.5 Å³ per formula unit, formation energy -111.37 eV per formula unit

---

Li4V3P8O29
Space group P1 (No. 1), 88 atoms in the conventional cell
Cell: a = 9.548 Å, b = 9.565 Å, c = 14.028 Å, α = 88.55 °, β = 87.51 °, γ = 60.17 °
Li: neighbours 4 O at 1.82–2.23 Å
V: neighbours 6 O at 1.73–2.03 Å
P: neighbours 4 O at 1.45–1.63 Å
O: neighbours 1 to 2 P at 1.45–1.63 Å, 0 to 2 Li at 1.82–2.23 Å, 0 to 1 V at 1.73–2.03 Å
Volume 555.1 Å³ per formula unit, formation energy -106.22 eV per formula unit

---

LiV2P3O12
Space group P-1 (No. 2), 36 atoms in the conventional cell
Cell: a = 8.185 Å, b = 8.210 Å, c = 8.657 Å, α = 90.70 °, β = 117.34 °, γ = 119.88 °
Li ×2; neighbours 4 O at 1.91–2.09 Å
V ×2; neighbours 6 O at 1.81–1.98 Å
V ×2; neighbours 6 O at 1.81–2.00 Å
P ×2; neighbours 4 O at 1.52–1.55 Å
P ×2; neighbours 4 O at 1.50–1.55 Å
P ×2; neighbours 4 O at 1.51–1.55 Å
O ×2; neighbours 1 P at 1.52 Å, 1 V at 1.88 Å
O ×2; neighbours 1 P at 1.52 Å, 1 V at 1.92 Å
O ×2; neighbours 1 P at 1.55 Å, 1 V at 1.81 Å
O ×2; neighbours 1 P at 1.55 Å, 1 V at 1.96 Å, 1 Li at 1.97 Å
O ×2; neighbours 1 P at 1.55 Å, 1 V at 1.94 Å, 1 Li at 1.96 Å
O ×2; neighbours 1 P at 1.55 Å, 1 V at 1.81 Å
O ×2; neighbours 1 P at 1.52 Å, 1 V at 1.87 Å
O ×2; neighbours 1 P at 1.50 Å, 1 V at 1.95 Å
O ×2; neighbours 1 P at 1.54 Å, 1 V at 1.98 Å, 1 Li at 2.09 Å
O ×2; neighbours 1 P at 1.52 Å, 1 V at 1.89 Å
O ×2; neighbours 1 P at 1.51 Å, 1 V at 1.90 Å
O ×2; neighbours 1 P at 1.52 Å, 1 Li at 1.91 Å, 1 V at 2.00 Å
Volume 212.8 Å³ per formula unit, formation energy -45.00 eV per formula unit